Crystal structure (calculated, from a machine-learned potential, ±0.05 eV per atom)

### Rb5TaTl2As4
Space group Pnma (No. 62), 48 atoms in the conventional cell
Cell: a = 19.085 Å, b = 11.010 Å, c = 7.708 Å
Rb ×4; neighbours 3 Tl at 3.55–4.31 Å, 5 As at 3.70–3.88 Å, 1 Ta at 3.82 Å, 8 Rb at 3.89–5.25 Å
Rb ×8; neighbours 5 As at 3.49–4.02 Å, 3 Tl at 3.64–4.35 Å, 7 Rb at 3.76–5.25 Å, 1 Ta at 4.55 Å
Rb ×8; neighbours 6 As at 3.34–4.08 Å, 3 Tl at 3.64–4.31 Å, 6 Rb at 3.76–5.00 Å, 2 Ta at 3.81–4.09 Å
Ta ×4; neighbours 4 As at 2.47–2.52 Å, 2 Tl at 3.33–3.49 Å, 7 Rb at 3.81–4.55 Å
Tl ×4; neighbours 2 As at 2.72–2.86 Å, 1 Ta at 3.49 Å, 7 Rb at 3.55–4.35 Å
Tl ×4; neighbours 2 As at 2.80 Å, 1 Ta at 3.33 Å, 8 Rb at 3.64–4.31 Å
As ×8; neighbours 1 Ta at 2.49 Å, 1 Tl at 2.80 Å, 7 Rb at 3.55–4.02 Å
As ×4; neighbours 1 Ta at 2.52 Å, 1 Tl at 2.72 Å, 6 Rb at 3.34–3.70 Å
As ×4; neighbours 1 Ta at 2.47 Å, 1 Tl at 2.86 Å, 7 Rb at 3.48–4.08 Å
Volume 404.9 Å³ per formula unit, formation energy -6.08 eV per formula unit